# Crystal structures of MgNd4Rh4O12 (calculated, machine-learned potential, ±14 kJ/mol)

1) Pm, 253.1 Å³ per formula unit, energy above the lowest 0.0 kJ/mol; a = 5.390 Å, b = 7.425 Å, c = 6.336 Å, β = 93.6 °
   Nd: 8 to 9 O at 2.24–3.31 Å
   Mg: 4 O at 1.89–2.01 Å
   Rh: 6 O at 1.97–2.49 Å
   O: 2 Rh at 1.97–2.49 Å, 2 to 3 Nd at 2.24–3.31 Å, 0 to 1 Mg at 1.89–2.01 Å
2) P1, 273.6 Å³ per formula unit, energy above the lowest 202.2 kJ/mol; a = 6.067 Å, b = 6.211 Å, c = 7.670 Å, α = 82.2 °, β = 80.2 °, γ = 74.8 °
   Nd: 6 to 8 O at 2.24–3.29 Å
   Mg: 5 O at 1.91–2.13 Å
   Rh: 4 to 6 O at 1.97–2.21 Å
   O: 0 to 1 Mg at 1.91–2.13 Å, 1 to 2 Rh at 1.97–2.21 Å, 1 to 4 Nd at 2.24–3.29 Å

# Relaxed crystal structures (±0.05 eV per atom)

### Nd3Rh2
Space group R-3 (No. 148), 45 atoms in the conventional cell
Cell: a = 8.736 Å, c = 16.564 Å
Nd ×3 at 0.6667 0.3333 0.3333; neighbours 6 Rh at 3.01 Å, 8 Nd at 3.37–3.47 Å
Nd ×6 at 0.0000 0.0000 0.2036; neighbours 6 Rh at 2.87–3.10 Å, 10 Nd at 3.37–4.02 Å
Nd ×18 at 0.2439 0.2583 0.5931; neighbours 5 Rh at 2.85–3.24 Å, 11 Nd at 3.47–4.06 Å
Rh ×18 at 0.6156 0.0192 0.4304; neighbours 8 Nd at 2.85–3.24 Å, 1 Rh at 2.97 Å
Volume 121.7 Å³ per formula unit, formation energy -3.19 eV per formula unit
Same arrangement of atoms: La3Pt2, Ce3Pt2, Ca3Pt2, Y3Pd2

### NdRh3
Space group P6_3/mmc (No. 194), 24 atoms in the conventional cell
Cell: a = 5.253 Å, c = 17.427 Å
Nd ×4 at 0.6667 0.3333 0.0419; neighbours 12 Rh at 3.02–3.31 Å, 4 Nd at 3.37–3.63 Å
Nd ×2 at 0.6667 0.3333 0.2500; neighbours 18 Rh at 3.03–3.39 Å, 2 Nd at 3.63 Å
Rh ×12 at 0.3339 0.1670 0.6269; neighbours 7 Rh at 2.62–2.68 Å, 5 Nd at 3.02–3.39 Å
Rh ×2 at 0.0000 0.0000 0.7500; neighbours 9 Rh at 2.63–3.03 Å, 3 Nd at 3.03 Å
Rh ×2 at 0.6667 0.3333 0.7500; neighbours 9 Rh at 2.62–3.03 Å, 3 Nd at 3.03 Å
Rh ×2 at 0.0000 0.0000 0.5000; neighbours 6 Rh at 2.68 Å, 6 Nd at 3.12 Å
Volume 69.4 Å³ per formula unit, formation energy -2.03 eV per formula unit
Same arrangement of atoms: GdRh3, CeIr3, YCo3, LaRh3

### Nd4Rh
Space group P-1 (No. 2), 10 atoms in the conventional cell
Cell: a = 6.094 Å, b = 7.151 Å, c = 7.179 Å, α = 106.71 °, β = 97.38 °, γ = 92.34 °
Nd ×2 at 0.2032 0.6195 0.8653; neighbours 2 Rh at 2.93–3.06 Å, 14 Nd at 3.55–4.96 Å
Nd ×2 at 0.3371 0.6384 0.3709; neighbours 3 Rh at 2.99–3.43 Å, 11 Nd at 3.55–3.91 Å
Nd ×2 at 0.3002 0.1008 0.1958; neighbours 1 Rh at 2.67 Å, 13 Nd at 3.37–4.96 Å
Nd ×2 at 0.8079 0.9090 0.2797; neighbours 2 Rh at 2.71–3.23 Å, 12 Nd at 3.37–4.44 Å
Rh ×2 at 0.8993 0.6795 0.5171; neighbours 8 Nd at 2.67–3.43 Å, 1 Rh at 2.85 Å
Volume 148.1 Å³ per formula unit, formation energy -1.37 eV per formula unit

### Nd2Ru3RhSi4
Space group P-4m2 (No. 115), 10 atoms in the conventional cell
Cell: a = 4.155 Å, c = 9.752 Å
Nd ×2 at 0.5000 0.0000 0.7469; neighbours 6 Ru at 3.18–3.23 Å, 10 Si at 3.20–3.63 Å, 2 Rh at 3.23 Å, 4 Nd at 4.15 Å
Si ×2 at 0.0000 0.5000 0.8803; neighbours 2 Rh at 2.38 Å, 2 Ru at 2.38 Å, 1 Si at 2.58 Å, 5 Nd at 3.21–3.63 Å
Si ×2 at 0.5000 0.0000 0.3842; neighbours 4 Ru at 2.36 Å, 1 Si at 2.58 Å, 5 Nd at 3.20–3.54 Å
Ru ×1 at 0.0000 0.0000 0.5000; neighbours 4 Si at 2.36 Å, 4 Ru at 2.94 Å, 4 Nd at 3.18 Å
Ru ×1 at 0.0000 0.0000 0.0000; neighbours 4 Si at 2.38 Å, 4 Rh at 2.94 Å, 4 Nd at 3.23 Å
Ru ×1 at 0.5000 0.5000 0.5000; neighbours 4 Si at 2.36 Å, 4 Ru at 2.94 Å, 4 Nd at 3.18 Å
Rh ×1 at 0.5000 0.5000 0.0000; neighbours 4 Si at 2.38 Å, 4 Ru at 2.94 Å, 4 Nd at 3.23 Å
Volume 168.3 Å³ per formula unit, formation energy -9.55 eV per formula unit

# Relaxed crystal structure (±0.03 eV per atom)

Sr6Nd4Mn3Rh2O20
Space group Cm (No. 8), 70 atoms in the conventional cell
Cell: a = 13.487 Å, b = 3.854 Å, c = 18.427 Å, β = 97.52 °
Sr ×2 at 0.4397 0.5000 0.2775
Sr ×2 at 0.5520 0.5000 0.4738
Sr ×2 at 0.2936 0.0000 0.7552
Sr ×2 at 0.4491 0.0000 0.9416
Sr ×2 at 0.5680 0.0000 0.1361
Sr ×2 at 0.1896 0.5000 0.3280
Nd ×2 at 0.3206 0.5000 0.0818
Nd ×2 at 0.3464 0.5000 0.5475
Nd ×2 at 0.5443 0.0000 0.6776
Nd ×2 at 0.2061 0.5000 0.8929
Mn ×2 at 0.1327 0.0000 0.0094
Mn ×2 at 0.2540 0.0000 0.2062
Mn ×2 at 0.3866 0.0000 0.4054
Rh ×2 at 0.4904 0.5000 0.8120
Rh ×2 at 0.1854 0.0000 0.6120
O ×2 at 0.1991 0.0000 0.1059
O ×2 at 0.3176 0.0000 0.3043
O ×2 at 0.4467 0.0000 0.5025
O ×2 at 0.1869 0.5000 0.5955
O ×2 at 0.3882 0.0000 0.1652
O ×2 at 0.5084 0.0000 0.3676
O ×2 at 0.1838 0.0000 0.4082
O ×2 at 0.5274 0.5000 0.6113
O ×2 at 0.2857 0.0000 0.9784
O ×2 at 0.1367 0.5000 0.0090
O ×2 at 0.2587 0.5000 0.2011
O ×2 at 0.3755 0.5000 0.4083
O ×2 at 0.3436 0.0000 0.6290
O ×2 at 0.3601 0.5000 0.8562
O ×2 at 0.4777 0.5000 0.0417
O ×2 at 0.1188 0.0000 0.2332
O ×2 at 0.2725 0.0000 0.4627
O ×2 at 0.4743 0.0000 0.7927
O ×2 at 0.1765 0.5000 0.7684
O ×2 at 0.1027 0.0000 0.9020
Volume 474.8 Å³ per formula unit, formation energy -91.42 eV per formula unit

# Relaxed crystal structure (±5 kJ/mol per atom)

### NdRhIn2
Space group Cmcm (No. 63), 16 atoms in the conventional cell
Cell: a = 4.439 Å, b = 10.106 Å, c = 7.702 Å
Nd ×4 at 0.5000 0.4327 0.7500; neighbours 5 Rh at 2.80–4.11 Å, 10 In at 3.29–3.44 Å, 4 Nd at 4.08–4.44 Å
In ×8 at 0.5000 0.1447 0.5509; neighbours 3 Rh at 2.75–2.78 Å, 4 In at 3.03–3.17 Å, 5 Nd at 3.29–3.44 Å
Rh ×4 at 0.0000 0.2095 0.7500; neighbours 6 In at 2.75–2.78 Å, 5 Nd at 2.80–4.11 Å
Volume 86.4 Å³ per formula unit, formation energy -290 kJ/mol

# Mixtures of solids and their lowest-energy products at 0 K

Rh2O3 + 2 Nd = 2 Rh + Nd2O3   -14.44 ± 0.14 eV
Sm2Se3 + La2Se3: no products of lower energy found
2 HgO + Os = 2 Hg + OsO2   -1.10 ± 0.1 eV
HgI2 + 2 Pd = PdHg + PdI2   -0.44 ± 0.1 eV
Gd2S3 + Sn: no products of lower energy found
3 TiI4 + 4 Pr = 2 Ti + 2 Pr2I5 + TiI2   -12.94 ± 0.4 eV

Rh2O3 + 2 Pr → 2 Rh + Pr2O3   -331 ± 3 kcal/mol
HfS2 + 4 K → Hf + 2 K2S   -50 ± 6 kcal/mol
UCl6 + YCl3: no products of lower energy found

# Numbers of O neighbours of Rh, 347 sites with O alone

| neighbours | share |
| --- | --- |
| 4 | 2% |
| 5 | 2% |
| 6 | 95% |
| other | 1% |

# Mixtures of solids and their lowest-energy products at 0 K

Rh2O3 + ThO2: no products of lower energy found
4 KF + Nd -> 3 K + KNdF4   -0.25 ± 0.18 eV
3 Hg2F2 + 2 Ho -> 6 Hg + 2 HoF3   -20.13 ± 0.3 eV
MgBr2 + Be: no products of lower energy found
US3 + GeS2: no products of lower energy found
3 Sb2S3 + 8 Rh -> Rh2S3 + 6 RhSbS   -10.80 ± 0.8 eV